# Crystal structures (computed, from a machine-learned potential, ±1.2 kcal/mol per atom)

### PbBi6V4O20
Space group P-1 (No. 2), 31 atoms in the conventional cell
Cell: a = 7.123 Å, b = 7.899 Å, c = 9.335 Å, α = 106.56 °, β = 93.49 °, γ = 113.19 °
V ×2; neighbours 4 O at 1.68–1.75 Å
V ×2; neighbours 4 O at 1.70–1.74 Å
Bi ×2; neighbours 6 O at 2.14–2.71 Å
Bi ×2; neighbours 8 O at 2.24–2.90 Å
Bi ×2; neighbours 6 O at 2.12–2.79 Å
Pb ×1; neighbours 8 O at 2.51–2.96 Å
O ×2; neighbours 1 V at 1.71 Å, 1 Bi at 2.43 Å, 1 Pb at 2.57 Å
O ×2; neighbours 1 V at 1.74 Å, 2 Bi at 2.41–2.46 Å
O ×2; neighbours 3 Bi at 2.12–2.25 Å, 1 Pb at 2.96 Å
O ×2; neighbours 4 Bi at 2.14–2.83 Å
O ×2; neighbours 1 V at 1.74 Å, 2 Bi at 2.21–2.90 Å
O ×2; neighbours 1 V at 1.71 Å, 2 Bi at 2.40–2.77 Å
O ×2; neighbours 1 V at 1.72 Å, 2 Bi at 2.25–2.71 Å
O ×2; neighbours 1 V at 1.68 Å, 2 Bi at 2.60–2.79 Å
O ×2; neighbours 1 V at 1.75 Å, 1 Bi at 2.30 Å, 1 Pb at 2.51 Å
O ×2; neighbours 1 V at 1.70 Å, 1 Bi at 2.42 Å, 1 Pb at 2.61 Å
Volume 453.7 Å³ per formula unit, formation energy -1289 kcal/mol

### Tm2NiGa3
Space group Cm (No. 8), 12 atoms in the conventional cell
Cell: a = 10.044 Å, b = 4.282 Å, c = 6.909 Å, β = 132.43 °
Tm ×2; neighbours 9 Ga at 2.94–3.19 Å, 3 Ni at 3.10–3.14 Å, 6 Tm at 3.49–4.28 Å
Tm ×2; neighbours 9 Ga at 2.94–3.32 Å, 3 Ni at 2.94–2.98 Å, 6 Tm at 3.49–4.28 Å
Ga ×2; neighbours 1 Ni at 2.43 Å, 3 Ga at 2.57–2.89 Å, 6 Tm at 2.94–3.32 Å
Ga ×2; neighbours 2 Ni at 2.43 Å, 2 Ga at 2.63–2.89 Å, 6 Tm at 2.98–3.12 Å
Ga ×2; neighbours 3 Ga at 2.57–2.63 Å, 1 Ni at 2.65 Å, 6 Tm at 2.94–3.19 Å
Ni ×2; neighbours 4 Ga at 2.43–2.65 Å, 6 Tm at 2.94–3.14 Å
Volume 109.7 Å³ per formula unit, formation energy -101 kcal/mol

### Sr2Rh12P7
Space group P-3 (No. 147), 21 atoms in the conventional cell
Cell: a = 9.579 Å, c = 3.830 Å
Sr ×2; neighbours 6 P at 3.03 Å, 12 Rh at 3.08–3.40 Å, 2 Sr at 3.83 Å
P ×1; neighbours 6 Rh at 2.35 Å
P ×6; neighbours 7 Rh at 2.30–2.49 Å, 2 Sr at 3.03 Å
Rh ×6; neighbours 4 P at 2.30–2.49 Å, 7 Rh at 2.78–2.88 Å, 1 Sr at 3.40 Å
Rh ×6; neighbours 4 P at 2.37–2.49 Å, 5 Rh at 2.74–2.80 Å, 3 Sr at 3.08–3.37 Å
Volume 304.4 Å³ per formula unit, formation energy -404 kcal/mol
Same arrangement of atoms: Zr2Rh12P7, Tb2Rh12P7, Ho2Rh12As7, Y2Rh12As7

* * *

# Crystal structures (±5 kJ/mol per atom)

### MgNi2N2
Space group P-4m2 (No. 115), 5 atoms in the conventional cell
Cell: a = 3.499 Å, c = 5.083 Å
Mg ×1 at 0.5000 0.5000 0.0000
Ni ×2 at 0.0000 0.0000 0.7325
N ×2 at 0.0000 0.5000 0.2462
Volume 62.2 Å³ per formula unit, formation energy 92 kJ/mol

### Ni2U2O11F12
Space group P1 (No. 1), 54 atoms in the conventional cell
Cell: a = 8.088 Å, b = 10.761 Å, c = 11.016 Å, α = 73.78 °, β = 86.11 °, γ = 89.37 °
U ×1 at 0.4984 0.3903 0.3884
U ×1 at 0.5049 0.6181 0.6152
U ×1 at 0.0290 0.3836 0.3821
U ×1 at 0.9755 0.6079 0.6126
Ni ×1 at 0.7892 0.3769 0.1286
Ni ×1 at 0.2440 0.8884 0.5311
Ni ×1 at 0.2181 0.6230 0.8699
Ni ×1 at 0.7612 0.1115 0.4677
O ×1 at 0.7714 0.7470 0.2171
O ×1 at 0.2981 0.7833 0.2073
O ×1 at 0.2216 0.2531 0.7844
O ×1 at 0.6676 0.2108 0.8079
O ×1 at 0.6716 0.0842 0.1444
O ×1 at 0.2948 0.9264 0.8616
O ×1 at 0.7220 0.6584 0.9522
O ×1 at 0.3914 0.8751 0.1824
O ×1 at 0.8955 0.7794 0.1486
O ×1 at 0.0388 0.0046 0.2443
O ×1 at 0.2606 0.3454 0.0426
O ×1 at 0.5806 0.1180 0.8165
O ×1 at 0.0945 0.2175 0.8482
O ×1 at 0.9312 0.9967 0.7562
O ×1 at 0.8040 0.3426 0.9930
O ×1 at 0.2414 0.0420 0.5250
O ×1 at 0.1864 0.6622 0.0025
O ×1 at 0.7538 0.9577 0.4747
O ×1 at 0.5975 0.7164 0.9675
O ×1 at 0.0667 0.0638 0.1345
O ×1 at 0.3820 0.2800 0.0396
O ×1 at 0.9042 0.9374 0.8660
F ×1 at 0.7627 0.4419 0.4145
F ×1 at 0.2462 0.5581 0.5837
F ×1 at 0.5177 0.4246 0.6001
F ×1 at 0.9708 0.4163 0.6012
F ×1 at 0.4888 0.5829 0.3974
F ×1 at 0.0347 0.5760 0.3992
F ×1 at 0.2763 0.4681 0.2805
F ×1 at 0.7516 0.6678 0.5017
F ×1 at 0.7343 0.5320 0.7185
F ×1 at 0.2549 0.3323 0.4975
F ×1 at 0.4548 0.2452 0.3139
F ×1 at 0.5737 0.7580 0.6884
F ×1 at 0.1153 0.2453 0.3070
F ×1 at 0.9152 0.7508 0.6902
F ×1 at 0.6093 0.4693 0.1987
F ×1 at 0.4269 0.7888 0.4751
F ×1 at 0.9587 0.4721 0.1932
F ×1 at 0.0846 0.7805 0.4781
F ×1 at 0.4058 0.5308 0.8064
F ×1 at 0.5899 0.2192 0.5232
F ×1 at 0.0579 0.5265 0.8000
F ×1 at 0.9310 0.2122 0.5216
F ×1 at 0.7920 0.2657 0.3092
F ×1 at 0.2511 0.7336 0.6890
Volume 459.3 Å³ per formula unit, formation energy -4362 kJ/mol